Crystal structures (calculated, ±0.05 eV/atom)

Er6CoTe2
Space group P-62m (No. 189), 9 atoms in the conventional cell
Cell: a = 8.141 Å, c = 3.910 Å
Er ×3 at 0.0000 0.3987 0.5000
Er ×3 at 0.7638 0.0000 0.0000
Co ×1 at 0.0000 0.0000 0.5000
Te ×2 at 0.6667 0.3333 0.0000
Volume 224.4 Å³ per formula unit, formation energy -0.763 eV/atom
Same arrangement of atoms: Zr6FeSb2, Sc6FeTe2, Hf6NiSb2, Tm6FeSb2

Ba2MgFeMoO6
Space group P1 (No. 1), 11 atoms in the conventional cell
Cell: a = 5.640 Å, b = 5.744 Å, c = 5.799 Å, α = 110.65 °, β = 118.73 °, γ = 91.06 °
Ba ×1 at 0.4041 0.6795 0.2487
Ba ×1 at 0.6383 0.3389 0.7252
Mg ×1 at 0.2281 0.0640 0.9043
Fe ×1 at 0.8049 0.9641 0.0749
Mo ×1 at 0.0217 0.5097 0.4879
O ×1 at 0.4051 0.7761 0.7591
O ×1 at 0.6327 0.2511 0.2200
O ×1 at 0.1236 0.2496 0.2125
O ×1 at 0.9018 0.6974 0.2375
O ×1 at 0.9274 0.7560 0.7605
O ×1 at 0.1451 0.3108 0.7307
Volume 150.1 Å³ per formula unit, formation energy -2.409 eV/atom

TiCrP2
Space group P-3m1 (No. 164), 4 atoms in the conventional cell
Cell: a = 3.437 Å, c = 5.831 Å
Ti ×1 at 0.0000 0.0000 0.0000
Cr ×1 at 0.0000 0.0000 0.5000
P ×2 at 0.3333 0.6667 0.2622
Volume 59.6 Å³ per formula unit, formation energy -0.813 eV/atom
Same arrangement of atoms: TiVAs2